Relaxed crystal structures (calculated, machine-learned potential, ±0.05 eV/atom)

### Ti6Ru7Al16
Space group Fm-3m (No. 225), 116 atoms in the conventional cell
Cell: a = 12.067 Å
Ti ×24 at 0.0000 0.0000 0.7132; neighbours 8 Al at 2.76–2.87 Å, 5 Ru at 3.05–3.46 Å, 4 Ti at 3.64 Å
Al ×32 at 0.1203 0.1203 0.8797; neighbours 4 Ru at 2.51–2.65 Å, 6 Al at 2.76–2.90 Å, 3 Ti at 2.87 Å
Al ×32 at 0.8430 0.8430 0.6570; neighbours 3 Ru at 2.47 Å, 3 Al at 2.76 Å, 3 Ti at 2.76 Å
Ru ×4 at 0.0000 0.0000 0.0000; neighbours 8 Al at 2.51 Å, 6 Ti at 3.46 Å
Ru ×24 at 0.7500 0.7500 0.0000; neighbours 8 Al at 2.47–2.65 Å, 4 Ti at 3.05 Å
Volume 439.3 Å³ per formula unit, formation energy -0.532 eV/atom

---

### Na4ScNb3Si4P2O24
Space group P1 (No. 1), 114 atoms in the conventional cell
Cell: a = 8.829 Å, b = 8.840 Å, c = 22.115 Å, α = 90.21 °, β = 90.14 °, γ = 119.90 °
Na: neighbours 5 to 9 O at 2.27–3.03 Å
Sc: neighbours 6 O at 1.99–2.22 Å
Nb: neighbours 6 O at 1.87–2.15 Å
Si: neighbours 4 O at 1.57–1.68 Å
P: neighbours 4 O at 1.50–1.57 Å
O: neighbours 0 to 1 P at 1.50–1.57 Å, 0 to 1 Sc at 1.99–2.22 Å, 0 to 3 Na at 2.27–3.03 Å, 0 to 1 Si at 1.57–1.68 Å, 0 to 1 Nb at 1.87–2.15 Å
Volume 498.8 Å³ per formula unit, formation energy -2.897 eV/atom